Relaxed crystal structure (calculated, machine-learned potential, ±0.05 eV per atom)

LiMgBN2
Space group I-4m2 (No. 119), 10 atoms in the conventional cell
Cell: a = 3.759 Å, c = 8.866 Å
Li ×2 at 0.0000 0.5000 0.7500; neighbours 4 N at 2.07 Å
Mg ×2 at 0.5000 0.0000 0.7500; neighbours 4 N at 2.07 Å
B ×2 at 0.0000 0.0000 0.5000; neighbours 2 N at 1.34 Å
N ×4 at 0.0000 0.0000 0.6509; neighbours 1 B at 1.34 Å, 2 Mg at 2.07 Å, 2 Li at 2.07 Å
Volume 62.6 Å³ per formula unit, formation energy -5.18 eV per formula unit